QNi2Ga (Fm-3m), Q = Ti, V, Mn, Fe, Cu and Zn (computed, from a machine-learned potential, ±0.05 eV/atom)

compound  a (Å)  volume per formula unit (Å³)  energy of formation (eV/atom)
TiNi2Ga   5.859  50.3                          -0.586
VNi2Ga    5.774  48.1                          -0.338
MnNi2Ga   5.794  48.6                          -0.379
FeNi2Ga   5.725  46.9                          -0.260
CuNi2Ga   5.685  45.9                          -0.302
ZnNi2Ga   5.753  47.6                          -0.396